Reactions of P2O5 with oxides of the alkaline earth metals (calculated, from a machine-learned potential, ±30 kJ/mol)

Mg: reaction MgO + 2 P2O5 ⟶ MgP4O11; energy per formula unit of product -272 kJ/mol; change in volume 15.2 %. Ca: reaction CaO + 2 P2O5 ⟶ CaP4O11; energy per formula unit of product -348 kJ/mol; change in volume 28.1 %. Ba: reaction BaO + 2 P2O5 ⟶ BaP4O11; energy per formula unit of product -405 kJ/mol; change in volume 37.7 %.

Relaxed crystal structures (±0.05 eV per atom)

NaH2PO4
Space group P-1 (No. 2), 32 atoms in the conventional cell
Cell: a = 6.303 Å, b = 6.603 Å, c = 9.455 Å, α = 93.23 °, β = 103.52 °, γ = 107.56 °
Na ×2 at 0.5705 0.1699 0.8689; neighbours 5 O at 2.25–2.44 Å
Na ×2 at 0.7595 0.4432 0.5942; neighbours 6 O at 2.38–2.49 Å
P ×2 at 0.7497 0.7271 0.9107; neighbours 4 O at 1.47–1.61 Å
P ×2 at 0.0113 0.0992 0.7864; neighbours 4 O at 1.48–1.60 Å
H ×2 at 0.2885 0.6574 0.7274; neighbours 1 O at 0.97 Å
H ×2 at 0.1715 0.8068 0.6532; neighbours 1 O at 0.97 Å
H ×2 at 0.2939 0.2155 0.5741; neighbours 1 O at 0.97 Å
H ×2 at 0.6690 0.8707 0.5682; neighbours 1 O at 0.97 Å
O ×2 at 0.9573 0.8817 0.8571; neighbours 2 P at 1.59 Å
O ×2 at 0.5739 0.8321 0.9184; neighbours 1 P at 1.49 Å, 2 Na at 2.31–2.39 Å
O ×2 at 0.6794 0.5129 0.8258; neighbours 1 P at 1.47 Å, 2 Na at 2.25–2.41 Å
O ×2 at 0.1997 0.0967 0.7177; neighbours 1 P at 1.48 Å, 1 Na at 2.33 Å
O ×2 at 0.7957 0.1261 0.6990; neighbours 1 P at 1.48 Å, 2 Na at 2.42–2.44 Å
O ×2 at 0.1083 0.2820 0.9260; neighbours 2 P at 1.60 Å
O ×2 at 0.1729 0.6602 0.6406; neighbours 2 H at 0.97 Å, 2 Na at 2.45–2.49 Å
O ×2 at 0.6427 0.7373 0.5076; neighbours 2 H at 0.97 Å, 2 Na at 2.38 Å
Volume 90.3 Å³ per formula unit, formation energy -15.99 eV per formula unit

SnSiO4
Space group Ia-3d (No. 230), 144 atoms in the conventional cell
Cell: a = 11.408 Å
Si ×24 at 0.5000 0.7500 0.3750; neighbours 4 O at 1.63 Å
Sn ×24 at 0.0000 0.2500 0.6250; neighbours 8 O at 2.17–2.21 Å
O ×96 at 0.0885 0.1879 0.2811; neighbours 1 Si at 1.63 Å, 2 Sn at 2.17–2.21 Å
Volume 61.9 Å³ per formula unit, formation energy -13.21 eV per formula unit

CaFe2BiO6
Space group Cm (No. 8), 20 atoms in the conventional cell
Cell: a = 9.288 Å, b = 5.438 Å, c = 5.526 Å, β = 126.38 °
Ca ×2 at 0.4965 0.5000 0.0019; neighbours 11 O at 2.32–2.96 Å
Fe ×2 at 0.7447 0.5000 0.7425; neighbours 6 O at 1.87–2.00 Å
Fe ×2 at 0.7484 0.0000 0.2457; neighbours 6 O at 1.95–2.00 Å
Bi ×2 at 0.4961 0.0000 0.4559; neighbours 7 O at 2.29–2.81 Å
O ×2 at 0.5029 0.5000 0.5893; neighbours 2 Fe at 1.87–1.97 Å, 1 Ca at 2.32 Å, 2 Bi at 2.81 Å
O ×2 at 0.9893 0.5000 0.9144; neighbours 2 Fe at 1.87–1.98 Å, 1 Bi at 2.57 Å, 2 Ca at 2.76 Å
O ×4 at 0.2973 0.7551 0.0542; neighbours 2 Fe at 1.95–2.00 Å, 1 Bi at 2.29 Å, 2 Ca at 2.46–2.95 Å
O ×4 at 0.6955 0.7551 0.4525; neighbours 2 Fe at 1.96–2.00 Å, 1 Bi at 2.29 Å, 2 Ca at 2.47–2.96 Å
Volume 112.3 Å³ per formula unit, formation energy -18.17 eV per formula unit